# Relaxed crystal structures (computed, ±0.05 eV/atom)

### Ag2Ga12Te19
Space group P1 (No. 1), 33 atoms in the conventional cell
Cell: a = 10.066 Å, b = 10.090 Å, c = 10.430 Å, α = 90.33 °, β = 90.59 °, γ = 90.56 °
Ga ×1; neighbours 4 Te at 2.60–2.68 Å
Ga ×1; neighbours 3 Te at 2.47–2.58 Å
Ga ×1; neighbours 4 Te at 2.58–2.69 Å
Ga ×1; neighbours 4 Te at 2.54–2.75 Å
Ga ×1; neighbours 4 Te at 2.57–2.70 Å
Ga ×1; neighbours 4 Te at 2.60–2.68 Å
Ga ×1; neighbours 4 Te at 2.57–2.68 Å
Ga ×1; neighbours 4 Te at 2.58–2.66 Å
Ga ×1; neighbours 4 Te at 2.60–2.65 Å
Ga ×1; neighbours 4 Te at 2.59–2.71 Å
Ga ×1; neighbours 4 Te at 2.57–2.69 Å
Ga ×1; neighbours 4 Te at 2.55–2.73 Å
Ag ×1; neighbours 4 Te at 2.82–3.06 Å
Ag ×1; neighbours 4 Te at 2.91–2.95 Å
Te ×1; neighbours 2 Ga at 2.55 Å
Te ×1; neighbours 3 Ga at 2.58–2.71 Å
Te ×1; neighbours 2 Ga at 2.57 Å, 1 Ag at 2.91 Å
Te ×1; neighbours 3 Ga at 2.67 Å
Te ×1; neighbours 2 Ga at 2.60 Å, 1 Ag at 2.97 Å
Te ×1; neighbours 3 Ga at 2.64–2.68 Å
Te ×1; neighbours 2 Ga at 2.57 Å
Te ×1; neighbours 3 Ga at 2.61–2.70 Å
Te ×1; neighbours 3 Ga at 2.64–2.75 Å
Te ×1; neighbours 2 Ga at 2.54–2.60 Å, 1 Ag at 2.87 Å
Te ×1; neighbours 3 Ga at 2.62–2.68 Å
Te ×1; neighbours 3 Ga at 2.64–2.69 Å
Te ×1; neighbours 2 Ga at 2.60–2.63 Å, 1 Ag at 2.82 Å
Te ×1; neighbours 2 Ga at 2.59–2.61 Å, 2 Ag at 2.95–3.06 Å
Te ×1; neighbours 2 Ga at 2.60 Å, 1 Ag at 2.95 Å
Te ×1; neighbours 3 Ga at 2.63–2.69 Å
Te ×1; neighbours 3 Ga at 2.56–2.73 Å
Te ×1; neighbours 2 Ga at 2.58–2.62 Å, 1 Ag at 2.92 Å
Te ×1; neighbours 2 Ga at 2.47–2.60 Å
Volume 1059.1 Å³ per formula unit, formation energy -0.330 eV/atom

### Na2H4BN
Space group Cmm2 (No. 35), 16 atoms in the conventional cell
Cell: a = 6.526 Å, b = 7.305 Å, c = 4.087 Å
Na ×4; neighbours 4 H at 2.31–2.33 Å, 2 N at 2.45 Å
B ×2; neighbours 4 H at 1.22 Å
H ×4; neighbours 1 B at 1.22 Å, 2 Na at 2.31 Å
H ×4; neighbours 1 B at 1.22 Å, 2 Na at 2.33 Å
N ×2; neighbours 4 Na at 2.45 Å
Volume 97.4 Å³ per formula unit, formation energy 0.120 eV/atom